LiFe5TiO8 polymorphs (computed, ±10 kJ/mol)

1) P-1, 154.9 Å³ per formula unit, energy above the lowest 0.0 kJ/mol
   Li: 6 O at 2.07–2.13 Å
   Ti: 6 O at 1.97–1.99 Å
   Fe: 4 to 6 O at 1.89–2.28 Å
   O: 3 to 4 Fe at 1.89–2.28 Å, 0 to 1 Li at 2.07–2.13 Å, 0 to 1 Ti at 1.97–1.99 Å
2) Cm, 155.6 Å³ per formula unit, energy above the lowest 3.0 kJ/mol
   Li: 3 O at 1.94 Å
   Ti: 6 O at 1.91–2.12 Å
   Fe: 4 to 6 O at 1.87–2.28 Å
   O: 3 to 4 Fe at 1.87–2.28 Å, 0 to 1 Ti at 1.91–2.12 Å, 0 to 1 Li at 1.94 Å
3) Cm, 161.9 Å³ per formula unit, energy above the lowest 279.0 kJ/mol
   Li: 4 O at 1.78–1.80 Å
   Ti: 6 O at 1.88–2.22 Å, 3 Fe at 2.67 Å
   Fe: 4 to 6 O at 1.94–2.30 Å, 0 to 1 Ti at 2.67 Å
   O: 0 to 1 Li at 1.78–1.80 Å, 3 to 4 Fe at 1.94–2.30 Å, 0 to 1 Ti at 1.88–2.22 Å
4) Cm, 158.1 Å³ per formula unit, energy above the lowest 69.7 kJ/mol
   Li: 4 O at 1.75–1.92 Å
   Ti: 6 O at 1.89–2.21 Å, 1 Fe at 2.71 Å
   Fe: 4 to 6 O at 1.90–2.22 Å, 0 to 1 Ti at 2.71 Å
   O: 3 to 4 Fe at 1.90–2.22 Å, 0 to 1 Li at 1.75–1.92 Å, 0 to 1 Ti at 1.89–2.21 Å
5) P1, 158.1 Å³ per formula unit, energy above the lowest 69.7 kJ/mol
   Li: 4 O at 1.75–1.93 Å
   Ti: 6 O at 1.89–2.21 Å, 1 Fe at 2.72 Å
   Fe: 4 to 6 O at 1.90–2.22 Å, 0 to 1 Ti at 2.72 Å
   O: 3 to 4 Fe at 1.90–2.22 Å, 0 to 1 Ti at 1.89–2.21 Å, 0 to 1 Li at 1.75–1.93 Å